Crystal structures (calculated, ±0.03 eV per atom)

Na2InGaSiS2O12
Space group P1 (No. 1), 114 atoms in the conventional cell
Cell: a = 8.659 Å, b = 8.659 Å, c = 22.092 Å, α = 90.87 °, β = 90.11 °, γ = 119.32 °
Na: neighbours 5 to 8 O at 2.21–2.99 Å
In: neighbours 6 O at 1.98–2.42 Å
Ga: neighbours 5 to 6 O at 1.76–2.26 Å
Si: neighbours 4 O at 1.59–1.65 Å
S: neighbours 4 O at 1.44–1.50 Å
O: neighbours 0 to 1 S at 1.44–1.50 Å, 0 to 1 Ga at 1.76–2.26 Å, 0 to 3 Na at 2.21–2.99 Å, 0 to 1 Si at 1.59–1.65 Å, 0 to 1 In at 1.98–2.42 Å
Volume 240.7 Å³ per formula unit, formation energy -39.40 eV per formula unit

Na10In4Ga4Si5S7O48
Space group P1 (No. 1), 234 atoms in the conventional cell
Cell: a = 8.790 Å, b = 15.090 Å, c = 22.169 Å, α = 92.31 °, β = 90.19 °, γ = 90.25 °
Na: neighbours 5 to 8 O at 2.17–3.05 Å
In: neighbours 6 O at 1.96–2.67 Å
Ga: neighbours 4 to 6 O at 1.79–2.23 Å
Si: neighbours 4 O at 1.59–1.67 Å
S: neighbours 4 O at 1.43–1.50 Å
O: neighbours 0 to 1 S at 1.43–1.50 Å, 0 to 1 In at 1.96–2.67 Å, 0 to 3 Na at 2.17–3.05 Å, 0 to 1 Ga at 1.79–2.23 Å, 0 to 1 Si at 1.59–1.67 Å
Volume 979.4 Å³ per formula unit, formation energy -167.10 eV per formula unit

Na2In4Ga4SiS11O48
Space group P1 (No. 1), 210 atoms in the conventional cell
Cell: a = 8.297 Å, b = 14.374 Å, c = 22.450 Å, α = 90.17 °, β = 90.09 °, γ = 90.04 °
Na: neighbours 6 to 9 O at 2.23–3.04 Å
In: neighbours 6 O at 1.95–2.30 Å
Ga: neighbours 6 O at 1.77–2.08 Å
Si: neighbours 4 O at 1.60–1.63 Å
S: neighbours 4 O at 1.44–1.49 Å
O: neighbours 0 to 1 S at 1.44–1.49 Å, 0 to 1 Ga at 1.77–2.08 Å, 0 to 1 In at 1.95–2.30 Å, 0 to 1 Na at 2.23–3.04 Å, 0 to 1 Si at 1.60–1.63 Å
Volume 892.4 Å³ per formula unit, formation energy -126.72 eV per formula unit

InGa3O6
Space group Cm (No. 8), 20 atoms in the conventional cell
Cell: a = 12.226 Å, b = 3.098 Å, c = 6.061 Å, β = 104.86 °
In ×2; neighbours 4 O at 1.98–2.01 Å
Ga ×2; neighbours 4 O at 1.87–1.90 Å
Ga ×2; neighbours 6 O at 1.93–2.05 Å
Ga ×2; neighbours 6 O at 1.84–2.11 Å
O ×2; neighbours 3 Ga at 1.95–2.05 Å, 1 In at 2.01 Å
O ×2; neighbours 4 Ga at 1.90–2.11 Å
O ×2; neighbours 2 Ga at 1.93 Å, 1 In at 1.98 Å
O ×2; neighbours 3 Ga at 1.89–2.03 Å
O ×2; neighbours 3 Ga at 1.87–1.98 Å
O ×2; neighbours 1 Ga at 1.84 Å, 2 In at 1.99 Å
Volume 110.9 Å³ per formula unit, formation energy -20.81 eV per formula unit